## Numbers of Br neighbours of Ga, 53 sites with Br alone (calculated)

neighbours,share
6,53%
4,45%
other,2%

---

## Mixtures of solids and their lowest-energy products at 0 K

GaBr3 + InBr3: no products of lower energy found
ScBr3 + HgBr2: no products of lower energy found
3 Tb2S3 + 6 P2S3 -> 2 P + P4S3 + 6 TbPS4   −317 ± 130 kJ/mol
IrBr3 + PbBr2: no products of lower energy found
Ga2Se3 + Sc2Se3: no products of lower energy found
CdSe + In: no products of lower energy found
9 BaCl2 + 5 LaCl3 -> Ba9La5Cl33   −35 ± 30 kJ/mol
PbCl2 + Tc: no products of lower energy found

---

GaBr3 + ZnBr2: no products of lower energy found
Sm2Te3 + PuTe2: no products of lower energy found
EuI2 + Ir: no products of lower energy found
InBr3 + TaBr5: no products of lower energy found

---

## Relaxed crystal structures (±3 kJ/mol per atom)

### NaGaBr4
Space group Pnma (No. 62), 24 atoms in the conventional cell
Cell: a = 13.727 Å, b = 7.371 Å, c = 7.334 Å
Na ×4 at 0.6533 0.2500 0.9498; neighbours 6 Br at 2.93–3.05 Å
Ga ×4 at 0.3996 0.2500 0.7963; neighbours 4 Br at 2.31–2.34 Å
Br ×4 at 0.5369 0.2500 0.6151; neighbours 1 Ga at 2.31 Å, 1 Na at 2.93 Å
Br ×4 at 0.4475 0.2500 0.1011; neighbours 1 Ga at 2.33 Å, 1 Na at 3.04 Å
Br ×8 at 0.8000 0.5005 0.7657; neighbours 1 Ga at 2.34 Å, 2 Na at 3.03–3.05 Å
Volume 185.5 Å³ per formula unit, formation energy -753 kJ/mol

---

### BaXe4P2F20
Space group P-1 (No. 2), 108 atoms in the conventional cell
Cell: a = 8.668 Å, b = 8.842 Å, c = 24.792 Å, α = 96.00 °, β = 93.71 °, γ = 99.17 °
Ba ×2 at 0.8490 0.7271 0.5996; neighbours 11 F at 2.65–3.10 Å
Ba ×2 at 0.5481 0.7692 0.1388; neighbours 12 F at 2.69–2.96 Å
P ×2 at 0.3444 0.0130 0.2727; neighbours 6 F at 1.59–1.63 Å
P ×2 at 0.7177 0.1083 0.9554; neighbours 6 F at 1.58–1.64 Å
P ×2 at 0.1035 0.5661 0.7112; neighbours 6 F at 1.59–1.64 Å
P ×2 at 0.6921 0.8077 0.4619; neighbours 6 F at 1.58–1.64 Å
Xe ×2 at 0.9741 0.3667 0.8478; neighbours 2 F at 1.99–2.02 Å
Xe ×2 at 0.1542 0.7677 0.4222; neighbours 2 F at 1.99 Å
Xe ×2 at 0.5899 0.4606 0.7175; neighbours 2 F at 1.99 Å
Xe ×2 at 0.2090 0.3786 0.0016; neighbours 2 F at 1.98–2.01 Å
Xe ×2 at 0.9845 0.1100 0.1279; neighbours 2 F at 1.98–2.03 Å
Xe ×2 at 0.1702 0.0418 0.7096; neighbours 2 F at 1.99–2.01 Å
Xe ×2 at 0.3253 0.6847 0.5734; neighbours 2 F at 1.99–2.01 Å
Xe ×2 at 0.5416 0.2712 0.1351; neighbours 2 F at 2.00 Å
F ×2 at 0.8558 0.7032 0.8513; neighbours 1 Xe at 1.98 Å
F ×2 at 0.0420 0.5607 0.2791; neighbours 1 P at 1.60 Å
F ×2 at 0.5289 0.0730 0.9507; neighbours 1 P at 1.61 Å, 1 Ba at 2.84 Å
F ×2 at 0.0084 0.3031 0.2849; neighbours 1 P at 1.62 Å, 1 Ba at 3.10 Å
F ×2 at 0.8410 0.9424 0.4707; neighbours 1 P at 1.60 Å
F ×2 at 0.7598 0.8822 0.6916; neighbours 1 P at 1.63 Å, 1 Ba at 2.76 Å
F ×2 at 0.7132 0.4936 0.6535; neighbours 1 Xe at 1.99 Å, 1 Ba at 2.73 Å
F ×2 at 0.0258 0.4081 0.0432; neighbours 1 Xe at 1.98 Å
F ×2 at 0.8147 0.4338 0.5520; neighbours 1 Xe at 2.01 Å, 1 Ba at 2.70 Å
F ×2 at 0.7990 0.0335 0.7731; neighbours 1 P at 1.60 Å
F ×2 at 0.0532 0.5377 0.6457; neighbours 1 P at 1.64 Å, 1 Ba at 2.89 Å
F ×2 at 0.5909 0.8411 0.7571; neighbours 1 P at 1.60 Å
F ×2 at 0.8941 0.2990 0.4536; neighbours 1 Xe at 2.01 Å, 1 Ba at 2.69 Å
F ×2 at 0.3462 0.1461 0.4755; neighbours 1 P at 1.63 Å, 1 Ba at 2.87 Å
F ×2 at 0.1193 0.9661 0.3963; neighbours 1 Xe at 1.99 Å, 1 Ba at 2.67 Å
F ×2 at 0.2918 0.7162 0.0571; neighbours 1 P at 1.63 Å, 1 Ba at 2.85 Å
F ×2 at 0.8705 0.0898 0.3615; neighbours 1 Xe at 1.99 Å, 1 Ba at 2.75 Å
F ×2 at 0.3986 0.3478 0.9616; neighbours 1 Xe at 2.01 Å, 1 Ba at 2.69 Å
F ×2 at 0.7898 0.5644 0.2953; neighbours 1 P at 1.59 Å
F ×2 at 0.7246 0.9341 0.9643; neighbours 1 P at 1.59 Å
F ×2 at 0.4599 0.3355 0.3980; neighbours 1 Xe at 1.99 Å, 1 Ba at 2.65 Å
F ×2 at 0.5509 0.0910 0.7631; neighbours 1 P at 1.63 Å, 1 Ba at 2.86 Å
F ×2 at 0.2918 0.9383 0.1105; neighbours 1 P at 1.64 Å, 1 Ba at 2.96 Å
F ×2 at 0.4160 0.0784 0.5591; neighbours 1 P at 1.58 Å
F ×2 at 0.6243 0.0872 0.1591; neighbours 1 Xe at 2.01 Å, 1 Ba at 2.77 Å
F ×2 at 0.2066 0.4015 0.8690; neighbours 1 Xe at 2.02 Å, 1 Ba at 2.80 Å
F ×2 at 0.7219 0.1332 0.6979; neighbours 1 P at 1.60 Å
F ×2 at 0.0960 0.8543 0.0435; neighbours 1 P at 1.59 Å
F ×2 at 0.7915 0.8334 0.2167; neighbours 1 Xe at 2.01 Å, 1 Ba at 2.71 Å
F ×2 at 0.2647 0.2430 0.5980; neighbours 1 P at 1.59 Å
F ×2 at 0.2477 0.6931 0.7009; neighbours 1 P at 1.59 Å
F ×2 at 0.8504 0.4000 0.2246; neighbours 1 P at 1.60 Å
F ×2 at 0.5343 0.5757 0.2182; neighbours 1 Xe at 2.01 Å, 1 Ba at 2.74 Å
F ×2 at 0.5392 0.5471 0.8906; neighbours 1 Xe at 2.00 Å, 1 Ba at 2.78 Å
F ×2 at 0.4539 0.3302 0.5441; neighbours 1 P at 1.60 Å
F ×2 at 0.7231 0.1591 0.0186; neighbours 1 P at 1.58 Å
F ×2 at 0.8262 0.9146 0.1060; neighbours 1 Xe at 2.03 Å, 1 Ba at 2.76 Å
F ×2 at 0.5136 0.9411 0.6814; neighbours 1 P at 1.59 Å
F ×2 at 0.2562 0.6578 0.1716; neighbours 1 Xe at 1.99 Å, 1 Ba at 2.77 Å
F ×2 at 0.1974 0.3088 0.5141; neighbours 1 P at 1.64 Å, 1 Ba at 2.80 Å
Volume 464.8 Å³ per formula unit, formation energy -5208 kJ/mol